CsMg14W polymorphs (computed, from a machine-learned potential, ±2 kcal/mol)

A) Amm2, 378.9 Å³ per formula unit, energy above the lowest 12.3 kcal/mol; a = 10.547 Å, b = 6.445 Å, c = 11.147 Å
   Cs: 14 Mg at 3.09–4.21 Å, 3 W at 3.28–4.95 Å
   Mg: 6 to 12 Mg at 2.98–3.41 Å, 0 to 2 W at 2.89–3.57 Å, 0 to 2 Cs at 3.09–4.21 Å
   W: 10 Mg at 2.89–3.57 Å, 3 Cs at 3.28–4.95 Å
B) P-6m2, 381.2 Å³ per formula unit, energy above the lowest 0.0 kcal/mol; a = 6.443 Å, c = 10.601 Å
   Cs: 18 Mg at 3.22–4.48 Å
   Mg: 10 to 12 Mg at 2.99–3.52 Å, 0 to 3 Cs at 3.22–4.48 Å, 0 to 2 W at 2.94–3.22 Å
   W: 12 Mg at 2.94–3.22 Å